Crystal structures (calculated, ±0.05 eV per atom)

Sc3RuC4
Space group C2/m (No. 12), 32 atoms in the conventional cell
Cell: a = 12.746 Å, b = 4.479 Å, c = 6.609 Å, β = 105.04 °
Sc ×2 at 0.5000 0.0000 0.5000; neighbours 8 C at 2.40 Å, 4 Ru at 2.83 Å, 10 Sc at 3.23–4.17 Å
Sc ×2 at 0.0000 0.5000 0.0000; neighbours 8 C at 2.40 Å, 4 Ru at 2.74 Å, 10 Sc at 3.25–4.17 Å
Sc ×4 at 0.8109 0.0000 0.4057; neighbours 6 C at 2.35–2.37 Å, 2 Ru at 2.89 Å, 10 Sc at 3.15–4.17 Å
Sc ×4 at 0.8091 0.0000 0.9043; neighbours 6 C at 2.33–2.37 Å, 2 Ru at 2.83 Å, 10 Sc at 3.14–4.15 Å
Ru ×4 at 0.5003 0.5000 0.2392; neighbours 4 C at 2.20 Å, 8 Sc at 2.74–2.90 Å, 2 Ru at 3.16–3.45 Å
C ×8 at 0.8713 0.3394 0.1857; neighbours 1 C at 1.44 Å, 1 Ru at 2.20 Å, 5 Sc at 2.33–2.40 Å
C ×8 at 0.6295 0.8399 0.3147; neighbours 1 C at 1.43 Å, 1 Ru at 2.20 Å, 5 Sc at 2.35–2.41 Å
Volume 91.1 Å³ per formula unit, formation energy -4.55 eV per formula unit

ScRu3C
Space group Pm-3m (No. 221), 5 atoms in the conventional cell
Cell: a = 4.049 Å
Sc ×1 at 0.5000 0.5000 0.5000; neighbours 12 Ru at 2.86 Å, 6 Sc at 4.05 Å
Ru ×3 at 0.5000 0.0000 0.0000; neighbours 2 C at 2.02 Å, 4 Sc at 2.86 Å, 8 Ru at 2.86 Å
C ×1 at 0.0000 0.0000 0.0000; neighbours 6 Ru at 2.02 Å
Volume 66.4 Å³ per formula unit, formation energy -1.33 eV per formula unit
Same arrangement of atoms: ScCo3C, LaPd3B

Sc3RuC4
Space group Immm (No. 71), 16 atoms in the conventional cell
Cell: a = 3.296 Å, b = 4.484 Å, c = 12.316 Å
Sc ×4 at 0.0000 0.5000 0.3100; neighbours 6 C at 2.34–2.37 Å, 2 Ru at 2.86 Å, 10 Sc at 3.15–4.16 Å
Sc ×2 at 0.0000 0.0000 0.5000; neighbours 8 C at 2.40 Å, 4 Ru at 2.78 Å, 10 Sc at 3.24–4.16 Å
Ru ×2 at 0.0000 0.0000 0.0000; neighbours 4 C at 2.20 Å, 8 Sc at 2.78–2.86 Å, 2 Ru at 3.30 Å
C ×8 at 0.0000 0.6602 0.1292; neighbours 1 C at 1.44 Å, 1 Ru at 2.20 Å, 5 Sc at 2.34–2.40 Å
Volume 91.0 Å³ per formula unit, formation energy -4.55 eV per formula unit

TmRu2SiC
Space group Cmcm (No. 63), 20 atoms in the conventional cell
Cell: a = 3.714 Å, b = 11.097 Å, c = 7.069 Å
Tm ×4 at 0.0000 0.4546 0.7500; neighbours 4 C at 2.61 Å, 3 Si at 3.08 Å, 10 Ru at 3.14–3.51 Å, 4 Tm at 3.68–3.71 Å
Si ×4 at 0.5000 0.2327 0.7500; neighbours 6 Ru at 2.43 Å, 3 Tm at 3.08 Å
Ru ×8 at 0.0000 0.1636 0.5555; neighbours 1 C at 1.86 Å, 3 Si at 2.43 Å, 3 Ru at 2.75–2.78 Å, 5 Tm at 3.14–3.51 Å
C ×4 at 0.0000 0.0000 0.5000; neighbours 2 Ru at 1.86 Å, 4 Tm at 2.61 Å
Volume 72.8 Å³ per formula unit, formation energy -2.95 eV per formula unit

YRu2SiC
Space group Cmcm (No. 63), 20 atoms in the conventional cell
Cell: a = 3.782 Å, b = 11.030 Å, c = 7.091 Å
Y ×4 at 0.0000 0.4530 0.2500; neighbours 4 C at 2.64 Å, 3 Si at 3.07–3.09 Å, 10 Ru at 3.16–3.46 Å, 4 Y at 3.69–3.78 Å
Si ×4 at 0.5000 0.2314 0.2500; neighbours 6 Ru at 2.45 Å, 3 Y at 3.07–3.09 Å
Ru ×8 at 0.0000 0.1646 0.0568; neighbours 1 C at 1.86 Å, 3 Si at 2.45 Å, 3 Ru at 2.74–2.79 Å, 5 Y at 3.16–3.46 Å
C ×4 at 0.5000 0.5000 0.0000; neighbours 2 Ru at 1.86 Å, 4 Y at 2.64 Å
Volume 74.0 Å³ per formula unit, formation energy -3.10 eV per formula unit

TaRu3C
Space group Pm-3m (No. 221), 5 atoms in the conventional cell
Cell: a = 4.018 Å
Ta ×1 at 0.5000 0.5000 0.5000; neighbours 12 Ru at 2.84 Å, 6 Ta at 4.02 Å
Ru ×3 at 0.5000 0.0000 0.0000; neighbours 2 C at 2.01 Å, 4 Ta at 2.84 Å, 8 Ru at 2.84 Å
C ×1 at 0.0000 0.0000 0.0000; neighbours 6 Ru at 2.01 Å
Volume 64.9 Å³ per formula unit, formation energy -0.42 eV per formula unit
Same arrangement of atoms: HoRh3B, ScRh3B, DyRh3B, EuRh3C

* * *

Crystal structures (±0.07 eV/atom)

### Th11Ru12C18
Space group I-43m (No. 217), 82 atoms in the conventional cell
Cell: a = 10.739 Å
Th ×8 at 0.7973 0.2027 0.7973; neighbours 6 C at 2.70–2.87 Å, 9 Ru at 3.23–3.44 Å, 7 Th at 3.77–3.90 Å
Th ×12 at 0.0000 0.2500 0.5000; neighbours 8 C at 2.60–2.78 Å, 8 Ru at 3.09–4.40 Å, 8 Th at 3.80–3.90 Å
Th ×2 at 0.0000 0.0000 0.0000; neighbours 12 Ru at 3.27 Å, 4 Th at 3.77 Å
Ru ×24 at 0.9151 0.0849 0.2801; neighbours 3 C at 1.97–2.10 Å, 3 Ru at 2.58–2.96 Å, 8 Th at 3.09–4.40 Å
C ×12 at 0.5000 0.5000 0.9342; neighbours 1 C at 1.41 Å, 2 Ru at 2.10 Å, 4 Th at 2.78 Å
C ×24 at 0.0501 0.7360 0.2640; neighbours 2 Ru at 1.97 Å, 4 Th at 2.60–2.87 Å
Volume 619.2 Å³ per formula unit, formation energy −0.315 eV/atom
Same arrangement of atoms: Sm11Fe12C18

### TmRu3C
Space group Pm-3m (No. 221), 5 atoms in the conventional cell
Cell: a = 4.107 Å
Tm ×1 at 0.5000 0.5000 0.5000; neighbours 12 Ru at 2.90 Å, 6 Tm at 4.11 Å
Ru ×3 at 0.5000 0.0000 0.0000; neighbours 2 C at 2.05 Å, 4 Tm at 2.90 Å, 8 Ru at 2.90 Å
C ×1 at 0.0000 0.0000 0.0000; neighbours 6 Ru at 2.05 Å
Volume 69.3 Å³ per formula unit, formation energy −0.232 eV/atom